# Crystal structures (computed, from a machine-learned potential, ±0.05 eV/atom)

Tb4Zn5Ge6
Space group Cmc2_1 (No. 36), 60 atoms in the conventional cell
Cell: a = 4.202 Å, b = 18.335 Å, c = 15.690 Å
Tb ×4 at 0.5000 0.1783 0.4927
Tb ×4 at 0.0000 0.4692 0.1779
Tb ×4 at 0.0000 0.3259 0.6343
Tb ×4 at 0.5000 0.0376 0.9512
Zn ×4 at 0.5000 0.4283 0.8947
Zn ×4 at 0.0000 0.2108 0.3220
Zn ×4 at 0.5000 0.1463 0.8160
Zn ×4 at 0.5000 0.4283 0.7329
Zn ×4 at 0.0000 0.1538 0.6737
Ge ×4 at 0.5000 0.4348 0.0486
Ge ×4 at 0.0000 0.2779 0.1781
Ge ×4 at 0.5000 0.4289 0.5766
Ge ×4 at 0.0000 0.3832 0.8148
Ge ×4 at 0.5000 0.4414 0.3124
Ge ×4 at 0.0000 0.2893 0.4550
Volume 302.2 Å³ per formula unit, formation energy −0.540 eV/atom

GdNiBi
Space group F-43m (No. 216), 12 atoms in the conventional cell
Cell: a = 6.436 Å
Gd ×4 at 0.7500 0.7500 0.7500
Ni ×4 at 0.5000 0.0000 0.5000
Bi ×4 at 0.7500 0.7500 0.2500
Volume 66.7 Å³ per formula unit, formation energy −0.792 eV/atom

CeCuSn
Space group P6_3/mmc (No. 194), 6 atoms in the conventional cell
Cell: a = 4.533 Å, c = 7.990 Å
Ce ×2 at 0.0000 0.0000 0.0000
Cu ×2 at 0.3333 0.6667 0.2500
Sn ×2 at 0.6667 0.3333 0.2500
Volume 71.1 Å³ per formula unit, formation energy −0.698 eV/atom